Relaxed crystal structures (calculated, ±0.05 eV/atom)

K4Ge2Se6O3
Space group P2_1/c (No. 14), 60 atoms in the conventional cell
Cell: a = 15.510 Å, b = 7.980 Å, c = 13.867 Å, β = 95.07 °
K ×4 at 0.4030 0.0255 0.4518; neighbours 4 O at 2.75–3.04 Å, 3 Se at 3.23–3.57 Å
K ×4 at 0.3806 0.6148 0.2940; neighbours 2 O at 2.65–2.72 Å, 4 Se at 3.25–3.89 Å
K ×4 at 0.1743 0.1043 0.5708; neighbours 1 O at 2.56 Å, 4 Se at 3.28–3.54 Å
K ×4 at 0.0909 0.5231 0.4289; neighbours 2 O at 2.65–2.67 Å, 3 Se at 3.26–3.42 Å
Ge ×4 at 0.3224 0.5064 0.5663; neighbours 4 Se at 2.27–2.51 Å
Ge ×4 at 0.2046 0.5090 0.7478; neighbours 4 Se at 2.26–2.44 Å
Se ×4 at 0.2829 0.3569 0.4301; neighbours 1 Ge at 2.27 Å, 4 K at 3.23–3.36 Å
Se ×4 at 0.2165 0.6998 0.6171; neighbours 2 Ge at 2.39–2.40 Å, 3 K at 3.34–3.69 Å
Se ×4 at 0.3306 0.3441 0.7123; neighbours 2 Ge at 2.40–2.44 Å, 3 K at 3.54–3.89 Å
Se ×4 at 0.4638 0.6605 0.5764; neighbours 2 O at 1.69 Å, 1 Ge at 2.51 Å
Se ×4 at 0.2164 0.6434 0.8922; neighbours 1 Ge at 2.26 Å, 4 K at 3.23–3.56 Å
Se ×4 at 0.0760 0.3514 0.7136; neighbours 1 O at 1.77 Å, 1 Ge at 2.37 Å
O ×4 at 0.4781 0.7022 0.4592; neighbours 1 Se at 1.69 Å, 3 K at 2.72–3.04 Å
O ×4 at 0.0656 0.3423 0.5858; neighbours 1 Se at 1.77 Å, 3 K at 2.56–2.67 Å
O ×4 at 0.5619 0.1504 0.3791; neighbours 1 Se at 1.69 Å, 3 K at 2.65–2.92 Å
Volume 427.4 Å³ per formula unit, formation energy -0.991 eV/atom

IrCuAl2
Space group Cmme (No. 67), 16 atoms in the conventional cell
Cell: a = 5.061 Å, b = 8.065 Å, c = 5.195 Å
Al ×4 at 0.2500 0.0000 0.0000; neighbours 6 Al at 2.53–2.93 Å, 4 Ir at 2.56 Å, 2 Cu at 2.60 Å
Al ×4 at 0.5000 0.7500 0.6707; neighbours 4 Cu at 2.54 Å, 4 Ir at 2.56–2.65 Å, 4 Al at 2.93 Å
Cu ×4 at 0.2500 0.0000 0.5000; neighbours 2 Cu at 2.53 Å, 6 Al at 2.54–2.60 Å, 4 Ir at 2.91 Å
Ir ×4 at 0.5000 0.2500 0.8211; neighbours 8 Al at 2.56–2.65 Å, 4 Cu at 2.91 Å, 2 Ir at 3.14 Å
Volume 53.0 Å³ per formula unit, formation energy -0.679 eV/atom

LiMnVP2O8F2
Space group P1 (No. 1), 15 atoms in the conventional cell
Cell: a = 5.062 Å, b = 5.165 Å, c = 7.196 Å, α = 109.34 °, β = 104.62 °, γ = 96.81 °
Li ×1 at 0.9233 0.5613 0.1708; neighbours 1 F at 1.85 Å, 4 O at 2.02–2.09 Å
Mn ×1 at 0.5070 0.5008 0.5041; neighbours 4 O at 1.89–1.93 Å, 2 F at 2.08–2.17 Å
V ×1 at 0.0020 0.9986 0.9940; neighbours 4 O at 1.76–1.97 Å, 2 F at 1.84–1.92 Å
P ×1 at 0.4420 0.1254 0.7583; neighbours 4 O at 1.51–1.58 Å
P ×1 at 0.5557 0.8790 0.2412; neighbours 4 O at 1.51–1.55 Å
O ×1 at 0.2706 0.1354 0.9145; neighbours 1 P at 1.58 Å, 1 V at 1.76 Å
O ×1 at 0.3623 0.8293 0.5981; neighbours 1 P at 1.51 Å, 1 Mn at 1.91 Å
O ×1 at 0.3602 0.3416 0.6693; neighbours 1 P at 1.51 Å, 1 Mn at 1.89 Å
O ×1 at 0.2387 0.7957 0.1314; neighbours 1 P at 1.54 Å, 1 V at 1.97 Å, 1 Li at 2.02 Å
O ×1 at 0.7495 0.2143 0.8949; neighbours 1 P at 1.54 Å, 1 V at 1.95 Å, 1 Li at 2.08 Å
O ×1 at 0.6469 0.6608 0.3315; neighbours 1 P at 1.54 Å, 1 Mn at 1.93 Å, 1 Li at 2.04 Å
O ×1 at 0.6475 0.1773 0.3996; neighbours 1 P at 1.51 Å, 1 Mn at 1.89 Å
O ×1 at 0.7171 0.8477 0.0811; neighbours 1 P at 1.55 Å, 1 V at 1.90 Å, 1 Li at 2.09 Å
F ×1 at 0.1186 0.3160 0.2510; neighbours 1 Li at 1.85 Å, 1 V at 1.92 Å, 1 Mn at 2.17 Å
F ×1 at 0.8775 0.6892 0.7488; neighbours 1 V at 1.84 Å, 1 Mn at 2.08 Å
Volume 167.5 Å³ per formula unit, formation energy -2.569 eV/atom

NaCr2S4
Space group Pnma (No. 62), 28 atoms in the conventional cell
Cell: a = 10.947 Å, b = 3.485 Å, c = 12.609 Å
Na ×4 at 0.2402 0.7500 0.8302; neighbours 8 S at 2.87–2.97 Å
Cr ×4 at 0.0589 0.7500 0.6122; neighbours 6 S at 2.35–2.39 Å
Cr ×4 at 0.0840 0.7500 0.1006; neighbours 6 S at 2.34–2.42 Å
S ×4 at 0.0267 0.2500 0.2134; neighbours 3 Cr at 2.34–2.39 Å, 2 Na at 2.95–2.97 Å
S ×4 at 0.0837 0.7500 0.4269; neighbours 3 Cr at 2.35–2.39 Å, 2 Na at 2.87 Å
S ×4 at 0.1167 0.2500 0.9755; neighbours 3 Cr at 2.38–2.40 Å, 2 Na at 2.87 Å
S ×4 at 0.2017 0.2500 0.6480; neighbours 3 Cr at 2.38–2.42 Å, 2 Na at 2.91 Å
Volume 120.3 Å³ per formula unit, formation energy -0.920 eV/atom